Relaxed crystal structures (computed, ±3 kJ/mol per atom)

### Li2PdP2O7
Space group Imma (No. 74), 48 atoms in the conventional cell
Cell: a = 6.440 Å, b = 12.956 Å, c = 7.014 Å
Li ×8 at 0.7500 0.9787 0.7500; neighbours 4 O at 1.93–2.01 Å
P ×8 at 0.0000 0.8601 0.4401; neighbours 4 O at 1.49–1.60 Å
Pd ×4 at 0.2500 0.7500 0.7500; neighbours 4 O at 2.00 Å
O ×16 at 0.1975 0.8640 0.5629; neighbours 1 P at 1.54 Å, 1 Pd at 2.00 Å, 1 Li at 2.01 Å
O ×4 at 0.5000 0.7500 0.1633; neighbours 2 P at 1.60 Å
O ×8 at 0.5000 0.5576 0.2081; neighbours 1 P at 1.49 Å, 2 Li at 1.93 Å
Volume 146.3 Å³ per formula unit, formation energy -2606 kJ/mol

---

### LiZn2Pr2P2O2
Space group R-3m (No. 166), 27 atoms in the conventional cell
Cell: a = 3.934 Å, c = 31.949 Å
Li ×3 at 0.0000 0.0000 0.0000; neighbours 6 O at 2.42 Å
Pr ×6 at 0.3333 0.6667 0.2782; neighbours 4 O at 2.46–2.59 Å, 3 P at 2.97 Å, 3 Zn at 3.49 Å
Zn ×6 at 0.0000 0.0000 0.1953; neighbours 4 P at 2.39–2.56 Å, 3 Zn at 2.92 Å, 3 Pr at 3.49 Å
P ×6 at 0.0000 0.0000 0.1152; neighbours 4 Zn at 2.39–2.56 Å, 3 Pr at 2.97 Å
O ×6 at 0.6667 0.3333 0.0259; neighbours 3 Li at 2.42 Å, 4 Pr at 2.46–2.59 Å
Volume 142.7 Å³ per formula unit, formation energy -1414 kJ/mol

---

### RbLiVP2O8
Space group P2_1/c (No. 14), 52 atoms in the conventional cell
Cell: a = 4.806 Å, b = 8.473 Å, c = 16.215 Å, β = 91.78 °
Rb ×4 at 0.5677 0.5406 0.1066; neighbours 10 O at 2.76–3.56 Å
Li ×4 at 0.9414 0.3493 0.4371; neighbours 4 O at 1.93–2.15 Å
V ×4 at 0.3916 0.4786 0.3474; neighbours 6 O at 1.62–2.13 Å
P ×4 at 0.1106 0.2108 0.0939; neighbours 4 O at 1.50–1.61 Å
P ×4 at 0.1263 0.7846 0.2469; neighbours 4 O at 1.50–1.60 Å
O ×4 at 0.0130 0.8240 0.3366; neighbours 2 P at 1.60 Å, 2 Rb at 2.86–3.49 Å
O ×4 at 0.1091 0.3049 0.3176; neighbours 1 P at 1.53 Å, 1 V at 2.05 Å, 1 Li at 2.15 Å, 1 Rb at 2.97 Å
O ×4 at 0.0690 0.5617 0.4116; neighbours 1 P at 1.53 Å, 1 Li at 1.95 Å, 1 V at 2.02 Å
O ×4 at 0.0867 0.3041 0.0154; neighbours 1 P at 1.50 Å, 1 Li at 1.93 Å, 3 Rb at 2.93–3.56 Å
O ×4 at 0.2263 0.6163 0.2478; neighbours 1 P at 1.50 Å, 1 V at 2.13 Å, 1 Rb at 2.93 Å
O ×4 at 0.4059 0.1764 0.1232; neighbours 1 P at 1.51 Å, 1 V at 1.99 Å, 1 Rb at 3.20 Å
O ×4 at 0.3492 0.9094 0.2386; neighbours 1 P at 1.51 Å, 1 V at 1.99 Å, 1 Rb at 2.76 Å
O ×4 at 0.4605 0.8717 0.0808; neighbours 1 V at 1.62 Å, 1 Li at 1.95 Å, 1 Rb at 2.88 Å
Volume 165.0 Å³ per formula unit, formation energy -3253 kJ/mol

---

### LiRu2P4O14
Space group P1 (No. 1), 21 atoms in the conventional cell
Cell: a = 4.768 Å, b = 6.940 Å, c = 7.925 Å, α = 92.87 °, β = 93.17 °, γ = 108.42 °
Li ×1 at 0.0736 0.0807 0.3875; neighbours 4 O at 1.98–2.13 Å
P ×1 at 0.3643 0.7340 0.8239; neighbours 4 O at 1.51–1.60 Å
P ×1 at 0.6279 0.2599 0.1837; neighbours 4 O at 1.50–1.59 Å
P ×1 at 0.0415 0.6575 0.2854; neighbours 4 O at 1.50–1.58 Å
P ×1 at 0.9522 0.3314 0.7287; neighbours 4 O at 1.49–1.58 Å
Ru ×1 at 0.4998 0.4997 0.5078; neighbours 6 O at 1.94–2.02 Å
Ru ×1 at 0.9960 0.9941 0.0030; neighbours 6 O at 1.98–2.05 Å
O ×1 at 0.1180 0.8579 0.2057; neighbours 1 P at 1.50 Å, 1 Ru at 2.05 Å, 1 Li at 2.13 Å
O ×1 at 0.8648 0.1390 0.8158; neighbours 1 P at 1.49 Å, 1 Ru at 2.01 Å
O ×1 at 0.4827 0.7360 0.6484; neighbours 1 P at 1.53 Å, 1 Ru at 1.96 Å
O ×1 at 0.4987 0.2562 0.3575; neighbours 1 P at 1.54 Å, 1 Ru at 2.02 Å, 1 Li at 2.04 Å
O ×1 at 0.1825 0.5015 0.8513; neighbours 2 P at 1.58–1.60 Å
O ×1 at 0.8145 0.4902 0.1578; neighbours 2 P at 1.58 Å
O ×1 at 0.1491 0.8536 0.8242; neighbours 1 P at 1.51 Å, 1 Ru at 1.98 Å
O ×1 at 0.8445 0.1388 0.1908; neighbours 1 P at 1.52 Å, 1 Li at 1.98 Å, 1 Ru at 2.04 Å
O ×1 at 0.3140 0.5915 0.3146; neighbours 1 P at 1.52 Å, 1 Ru at 1.96 Å
O ×1 at 0.6826 0.4004 0.6938; neighbours 1 P at 1.52 Å, 1 Ru at 1.94 Å
O ×1 at 0.5980 0.7861 0.9703; neighbours 1 P at 1.51 Å, 1 Ru at 1.98 Å
O ×1 at 0.3987 0.2038 0.0373; neighbours 1 P at 1.50 Å, 1 Ru at 2.00 Å
O ×1 at 0.1031 0.3128 0.5636; neighbours 1 P at 1.55 Å, 1 Ru at 2.01 Å, 1 Li at 2.04 Å
O ×1 at 0.8934 0.6747 0.4489; neighbours 1 P at 1.53 Å, 1 Ru at 1.98 Å
Volume 247.8 Å³ per formula unit, formation energy -4175 kJ/mol

---

### LiSbP4O12
Space group P2_1 (No. 4), 36 atoms in the conventional cell
Cell: a = 7.212 Å, b = 8.226 Å, c = 7.469 Å, β = 95.01 °
Li ×2 at 0.7392 0.0247 0.6999; neighbours 4 O at 1.95–2.12 Å
Sb ×2 at 0.7285 0.6597 0.2366; neighbours 5 O at 2.00–2.31 Å
P ×2 at 0.0562 0.5782 0.9391; neighbours 4 O at 1.47–1.61 Å
P ×2 at 0.8641 0.4208 0.6196; neighbours 4 O at 1.47–1.60 Å
P ×2 at 0.6299 0.2791 0.0998; neighbours 4 O at 1.48–1.58 Å
P ×2 at 0.5793 0.6557 0.6152; neighbours 4 O at 1.47–1.60 Å
O ×2 at 0.9778 0.0223 0.2645; neighbours 2 P at 1.59–1.60 Å
O ×2 at 0.8742 0.4742 0.4286; neighbours 1 P at 1.50 Å, 1 Sb at 2.29 Å
O ×2 at 0.8125 0.9717 0.9560; neighbours 1 P at 1.47 Å, 1 Li at 1.99 Å
O ×2 at 0.8814 0.2474 0.6681; neighbours 1 P at 1.47 Å, 1 Li at 2.12 Å
O ×2 at 0.8440 0.2508 0.0890; neighbours 2 P at 1.57–1.61 Å
O ×2 at 0.8696 0.6124 0.0045; neighbours 1 P at 1.50 Å, 1 Sb at 2.12 Å
O ×2 at 0.6758 0.4910 0.6886; neighbours 2 P at 1.60 Å
O ×2 at 0.7056 0.7957 0.6353; neighbours 1 P at 1.47 Å, 1 Li at 1.95 Å
O ×2 at 0.5181 0.2349 0.9317; neighbours 1 P at 1.48 Å, 1 Sb at 2.18 Å
O ×2 at 0.5882 0.1622 0.2599; neighbours 2 P at 1.58 Å
O ×2 at 0.5036 0.1216 0.5731; neighbours 1 P at 1.51 Å, 1 Li at 2.03 Å, 1 Sb at 2.31 Å
O ×2 at 0.6042 0.4511 0.1565; neighbours 1 P at 1.49 Å, 1 Sb at 2.00 Å
Volume 220.7 Å³ per formula unit, formation energy -4004 kJ/mol

---

### Li3SbP2O8
Space group R3 (No. 146), 126 atoms in the conventional cell
Cell: a = 9.321 Å, c = 18.492 Å
Li ×9 at 0.0897 0.4243 0.0740; neighbours 4 O at 1.90–2.16 Å
Li ×9 at 0.9988 0.6205 0.2622; neighbours 4 O at 1.92–2.13 Å
Li ×3 at 0.3333 0.6667 0.6694; neighbours 6 O at 2.09–2.11 Å
Li ×3 at 0.3333 0.6667 0.1578; neighbours 6 O at 2.01–2.32 Å
Li ×3 at 0.3333 0.6667 0.0038; neighbours 6 O at 2.17–2.22 Å
Sb ×3 at 0.3333 0.6667 0.5160; neighbours 3 O at 2.08 Å
Sb ×3 at 0.3333 0.6667 0.3277; neighbours 6 O at 2.11–2.34 Å
Sb ×3 at 0.3333 0.6667 0.8192; neighbours 3 O at 2.02 Å
P ×9 at 0.0010 0.3380 0.2423; neighbours 4 O at 1.50–1.60 Å
P ×9 at 0.0077 0.6755 0.0919; neighbours 4 O at 1.52–1.58 Å
O ×9 at 0.8429 0.3578 0.2581; neighbours 1 P at 1.60 Å, 1 Sb at 2.08 Å, 2 Li at 2.11–2.13 Å
O ×9 at 0.1484 0.1742 0.0803; neighbours 1 P at 1.58 Å, 1 Sb at 2.02 Å, 1 Li at 2.09 Å
O ×9 at 0.1124 0.4474 0.9649; neighbours 1 P at 1.50 Å, 2 Li at 2.03–2.17 Å
O ×9 at 0.7104 0.7120 0.1648; neighbours 1 P at 1.50 Å, 1 Li at 2.01 Å
O ×9 at 0.1529 0.5185 0.2507; neighbours 1 P at 1.57 Å, 2 Li at 2.09–2.32 Å, 1 Sb at 2.11 Å
O ×9 at 0.3967 0.3227 0.1641; neighbours 1 P at 1.52 Å, 1 Li at 1.92 Å
O ×9 at 0.3365 0.4251 0.3595; neighbours 1 P at 1.52 Å, 1 Li at 1.94 Å, 1 Sb at 2.34 Å
O ×9 at 0.1751 0.6842 0.0894; neighbours 1 P at 1.52 Å, 4 Li at 1.90–2.22 Å
Volume 154.6 Å³ per formula unit, formation energy -3193 kJ/mol

Relaxed crystal structures (±0.03 eV per atom)

### LiSbP4O12
Space group P1 (No. 1), 36 atoms in the conventional cell
Cell: a = 5.352 Å, b = 10.033 Å, c = 10.874 Å, α = 103.58 °, β = 104.02 °, γ = 101.49 °
Li ×1 at 0.8659 0.3547 0.6256; neighbours 3 O at 1.84–1.94 Å
Li ×1 at 0.6914 0.5079 0.3809; neighbours 4 O at 1.91–2.01 Å
Sb ×1 at 0.1562 0.9351 0.4863; neighbours 4 O at 2.02–2.17 Å
Sb ×1 at 0.5442 0.5100 0.0297; neighbours 5 O at 2.04–2.25 Å
P ×1 at 0.3675 0.2323 0.3997; neighbours 4 O at 1.48–1.59 Å
P ×1 at 0.7243 0.0693 0.7025; neighbours 4 O at 1.47–1.59 Å
P ×1 at 0.4819 0.9752 0.2669; neighbours 4 O at 1.46–1.60 Å
P ×1 at 0.7543 0.6193 0.7971; neighbours 4 O at 1.46–1.60 Å
P ×1 at 0.6027 0.7599 0.5924; neighbours 4 O at 1.46–1.63 Å
P ×1 at 0.1445 0.7366 0.0460; neighbours 4 O at 1.49–1.59 Å
P ×1 at 0.9142 0.2830 0.9505; neighbours 4 O at 1.49–1.60 Å
P ×1 at 0.0897 0.3806 0.2351; neighbours 4 O at 1.47–1.63 Å
O ×1 at 0.5563 0.5415 0.8520; neighbours 1 P at 1.51 Å, 1 Sb at 2.04 Å
O ×1 at 0.9722 0.6426 0.0987; neighbours 1 P at 1.49 Å, 1 Sb at 2.25 Å
O ×1 at 0.3238 0.7672 0.5337; neighbours 1 P at 1.50 Å, 1 Sb at 2.17 Å
O ×1 at 0.6569 0.3234 0.9332; neighbours 1 P at 1.49 Å, 1 Sb at 2.19 Å
O ×1 at 0.0146 0.2624 0.0907; neighbours 2 P at 1.57–1.63 Å
O ×1 at 0.5879 0.6997 0.7140; neighbours 2 P at 1.58 Å
O ×1 at 0.4216 0.0360 0.6709; neighbours 1 P at 1.52 Å, 1 Sb at 2.04 Å
O ×1 at 0.4384 0.1291 0.2858; neighbours 2 P at 1.58 Å
O ×1 at 0.7932 0.9210 0.6682; neighbours 2 P at 1.59–1.63 Å
O ×1 at 0.8458 0.1223 0.8592; neighbours 2 P at 1.58 Å
O ×1 at 0.8998 0.5365 0.7265; neighbours 1 P at 1.46 Å, 1 Li at 1.84 Å
O ×1 at 0.2336 0.8961 0.1364; neighbours 2 P at 1.58–1.60 Å
O ×1 at 0.9602 0.7528 0.9150; neighbours 2 P at 1.59–1.60 Å
O ×1 at 0.1313 0.3750 0.9189; neighbours 1 P at 1.50 Å, 1 Sb at 2.22 Å
O ×1 at 0.3866 0.6962 0.0244; neighbours 1 P at 1.49 Å, 1 Sb at 2.20 Å
O ×1 at 0.2625 0.1499 0.4833; neighbours 1 P at 1.50 Å, 1 Sb at 2.13 Å
O ×1 at 0.1206 0.2738 0.3231; neighbours 2 P at 1.57–1.60 Å
O ×1 at 0.4137 0.9208 0.3785; neighbours 1 P at 1.53 Å, 1 Sb at 2.02 Å
O ×1 at 0.3502 0.4805 0.2578; neighbours 1 P at 1.47 Å, 1 Li at 1.91 Å
O ×1 at 0.8517 0.1659 0.6392; neighbours 1 P at 1.47 Å, 1 Li at 1.92 Å
O ×1 at 0.7442 0.6887 0.5093; neighbours 1 P at 1.46 Å, 1 Li at 1.93 Å
O ×1 at 0.7421 0.9664 0.2528; neighbours 1 P at 1.46 Å
O ×1 at 0.8540 0.4311 0.2475; neighbours 1 P at 1.47 Å, 1 Li at 1.95 Å
O ×1 at 0.6025 0.3570 0.4685; neighbours 1 P at 1.48 Å, 2 Li at 1.94–2.01 Å
Volume 265.0 Å³ per formula unit, formation energy -41.26 eV per formula unit

---

### Li3Sb2P3O12
Space group C2 (No. 5), 80 atoms in the conventional cell
Cell: a = 8.258 Å, b = 5.509 Å, c = 21.565 Å, β = 90.32 °
Li ×4 at 0.4877 0.4749 0.1480; neighbours 5 O at 1.96–2.37 Å
Li ×4 at 0.3350 0.8922 0.9080; neighbours 5 O at 1.90–2.37 Å
Li ×4 at 0.2920 0.1416 0.1989; neighbours 4 O at 1.88–2.14 Å
Sb ×2 at 0.5000 0.3666 0.5000; neighbours 4 O at 1.97–2.18 Å
Sb ×4 at 0.4994 0.5883 0.3155; neighbours 4 O at 2.00–2.21 Å
Sb ×2 at 0.5000 0.4446 0.0000; neighbours 4 O at 2.04–2.27 Å
P ×4 at 0.3434 0.0585 0.7737; neighbours 4 O at 1.51–1.59 Å
P ×4 at 0.3476 0.9610 0.0720; neighbours 4 O at 1.51–1.59 Å
P ×4 at 0.3012 0.9828 0.4029; neighbours 4 O at 1.52–1.55 Å
O ×4 at 0.4482 0.8348 0.3803; neighbours 1 P at 1.54 Å, 1 Sb at 2.00 Å
O ×4 at 0.4033 0.7993 0.7505; neighbours 1 P at 1.59 Å, 1 Sb at 2.01 Å, 1 Li at 2.14 Å
O ×4 at 0.4539 0.7535 0.0928; neighbours 1 P at 1.51 Å, 2 Li at 1.90–1.96 Å
O ×4 at 0.3370 0.3140 0.5778; neighbours 1 P at 1.53 Å, 1 Sb at 2.18 Å
O ×4 at 0.7803 0.0300 0.8815; neighbours 1 P at 1.51 Å, 3 Li at 1.93–2.12 Å
O ×4 at 0.7542 0.9906 0.1696; neighbours 1 P at 1.51 Å, 3 Li at 1.90–2.05 Å
O ×4 at 0.2444 0.1592 0.3533; neighbours 1 P at 1.52 Å, 1 Sb at 2.21 Å
O ×4 at 0.7636 0.1853 0.2752; neighbours 1 P at 1.54 Å, 1 Sb at 2.19 Å
O ×4 at 0.7276 0.9052 0.9921; neighbours 1 P at 1.54 Å, 1 Li at 2.22 Å, 1 Sb at 2.27 Å
O ×4 at 0.6413 0.1184 0.5379; neighbours 1 P at 1.55 Å, 1 Sb at 1.97 Å
O ×4 at 0.5113 0.2173 0.2125; neighbours 1 P at 1.51 Å, 2 Li at 1.88–2.00 Å
O ×4 at 0.5334 0.1872 0.9333; neighbours 1 P at 1.59 Å, 1 Sb at 2.04 Å, 2 Li at 2.37 Å
Volume 245.3 Å³ per formula unit, formation energy -45.81 eV per formula unit